Crystal structures (computed, machine-learned potential, ±0.05 eV per atom)

Mg4Si3
Space group C2/m (No. 12), 14 atoms in the conventional cell
Cell: a = 10.552 Å, b = 4.275 Å, c = 7.654 Å, β = 128.16 °
Mg ×4 at 0.4025 0.0000 0.0947
Mg ×4 at 0.3316 0.5000 0.4587
Si ×2 at 0.5000 0.0000 0.5000
Si ×4 at 0.1585 0.0000 0.1710
Volume 135.7 Å³ per formula unit, formation energy 0.12 eV per formula unit

---

TmPt2Si2
Space group Fmmm (No. 69), 20 atoms in the conventional cell
Cell: a = 5.578 Å, b = 6.128 Å, c = 9.734 Å
Tm ×4 at 0.5000 0.0000 0.5000
Si ×8 at 0.0000 0.0000 0.6181
Pt ×8 at 0.7500 0.2500 0.7500
Volume 83.2 Å³ per formula unit, formation energy -4.99 eV per formula unit

---

Cu3NbS4
Space group P-43m (No. 215), 8 atoms in the conventional cell
Cell: a = 5.467 Å
Nb ×1 at 0.5000 0.5000 0.5000
Cu ×3 at 0.0000 0.5000 0.5000
S ×4 at 0.7439 0.2561 0.2561
Volume 163.4 Å³ per formula unit, formation energy -5.55 eV per formula unit
Same arrangement of atoms: Cu3TaS4, TaCu3Te4, VCu3Te4

---

Ag2V3TeS6
Space group P-62m (No. 189), 12 atoms in the conventional cell
Cell: a = 5.498 Å, c = 8.009 Å
V ×3 at 0.6584 0.6584 0.0000
Ag ×2 at 0.6667 0.3333 0.5000
Te ×1 at 0.0000 0.0000 0.5000
S ×4 at 0.3333 0.6667 0.1850
S ×2 at 0.0000 0.0000 0.1742
Volume 209.7 Å³ per formula unit, formation energy -9.90 eV per formula unit

---

DyAlGa
Space group P-6m2 (No. 187), 3 atoms in the conventional cell
Cell: a = 4.417 Å, c = 3.531 Å
Dy ×1 at 0.6667 0.3333 0.0000
Al ×1 at 0.0000 0.0000 0.5000
Ga ×1 at 0.3333 0.6667 0.5000
Volume 59.7 Å³ per formula unit, formation energy -1.98 eV per formula unit
Same arrangement of atoms: LiBaSi, NdPdIn, YbAuGe

---

KFeS2O9
Space group P2_1/m (No. 11), 26 atoms in the conventional cell
Cell: a = 7.772 Å, b = 5.090 Å, c = 8.984 Å, β = 102.48 °
K ×2 at 0.9256 0.2500 0.7674
Fe ×2 at 0.4156 0.2500 0.7811
S ×2 at 0.8217 0.2500 0.3566
S ×2 at 0.3383 0.2500 0.1217
O ×2 at 0.7268 0.2500 0.4789
O ×2 at 0.0108 0.2500 0.4022
O ×4 at 0.7669 0.0152 0.2547
O ×2 at 0.4389 0.2500 0.9998
O ×2 at 0.1506 0.2500 0.0656
O ×4 at 0.3929 0.0131 0.2170
O ×2 at 0.3910 0.2500 0.5237
Volume 173.5 Å³ per formula unit, formation energy -18.59 eV per formula unit

---

Li3TbN6O18
Space group P2_1/c (No. 14), 112 atoms in the conventional cell
Cell: a = 7.686 Å, b = 7.470 Å, c = 24.500 Å, β = 105.42 °
Li ×4 at 0.5124 0.8473 0.3664
Li ×4 at 0.7589 0.5687 0.2637
Li ×4 at 0.7187 0.2935 0.4740
Tb ×4 at 0.1412 0.3058 0.3890
N ×4 at 0.4889 0.8094 0.2639
N ×4 at 0.0332 0.3043 0.2671
N ×4 at 0.6914 0.4861 0.0539
N ×4 at 0.9610 0.1315 0.0645
N ×4 at 0.8194 0.1136 0.3926
N ×4 at 0.5350 0.0183 0.0973
O ×4 at 0.9594 0.4026 0.2971
O ×4 at 0.6817 0.5161 0.1038
O ×4 at 0.7736 0.5992 0.0321
O ×4 at 0.9873 0.3017 0.2163
O ×4 at 0.9950 0.2705 0.0439
O ×4 at 0.6812 0.0585 0.1326
O ×4 at 0.6225 0.3514 0.0283
O ×4 at 0.5427 0.3022 0.2877
O ×4 at 0.5307 0.6322 0.5722
O ×4 at 0.6876 0.0350 0.3991
O ×4 at 0.8378 0.0249 0.0348
O ×4 at 0.0350 0.0817 0.1137
O ×4 at 0.1626 0.2075 0.2958
O ×4 at 0.5952 0.6176 0.4133
O ×4 at 0.9109 0.0641 0.3603
O ×4 at 0.8711 0.2572 0.4208
O ×4 at 0.6034 0.4086 0.2124
O ×4 at 0.6126 0.7207 0.2967
Volume 339.0 Å³ per formula unit, formation energy -28.35 eV per formula unit

---

U2Mo15Se20
Space group P-1 (No. 2), 74 atoms in the conventional cell
Cell: a = 9.546 Å, b = 11.473 Å, c = 14.798 Å, α = 105.21 °, β = 107.16 °, γ = 91.04 °
U ×2 at 0.8994 0.6015 0.8037
U ×2 at 0.3002 0.1979 0.5993
Mo ×2 at 0.5498 0.3912 0.0804
Mo ×2 at 0.9514 0.9918 0.8801
Mo ×2 at 0.3470 0.5913 0.6800
Mo ×2 at 0.7474 0.1918 0.4800
Mo ×2 at 0.1453 0.7921 0.2805
Mo ×2 at 0.6409 0.4352 0.9365
Mo ×2 at 0.0454 0.0343 0.7392
Mo ×2 at 0.4407 0.6344 0.5367
Mo ×2 at 0.8389 0.2363 0.3368
Mo ×2 at 0.2406 0.8355 0.1381
Mo ×2 at 0.6498 0.6173 0.0962
Mo ×2 at 0.0558 0.2141 0.8962
Mo ×2 at 0.4544 0.8157 0.6969
Mo ×2 at 0.8524 0.4169 0.4965
Mo ×2 at 0.2494 0.0178 0.2961
Se ×2 at 0.0139 0.2476 0.5044
Se ×2 at 0.4121 0.8489 0.3059
Se ×2 at 0.8150 0.4491 0.1041
Se ×2 at 0.2210 0.0460 0.9067
Se ×2 at 0.6140 0.6458 0.7041
Se ×2 at 0.7174 0.0186 0.3220
Se ×2 at 0.1184 0.6185 0.1237
Se ×2 at 0.5276 0.2218 0.9256
Se ×2 at 0.9239 0.8171 0.7245
Se ×2 at 0.3202 0.4169 0.5228
Se ×2 at 0.9274 0.4522 0.3451
Se ×2 at 0.3250 0.0512 0.1490
Se ×2 at 0.7241 0.6557 0.9456
Se ×2 at 0.1297 0.2512 0.7458
Se ×2 at 0.5275 0.8516 0.5451
Se ×2 at 0.7505 0.3806 0.6303
Se ×2 at 0.1451 0.9801 0.4298
Se ×2 at 0.5490 0.5816 0.2304
Se ×2 at 0.9474 0.1793 0.0287
Se ×2 at 0.3529 0.7771 0.8277
Volume 743.2 Å³ per formula unit, formation energy -26.96 eV per formula unit


Crystal structure

NaMg14Mn
Space group Amm2 (No. 38), 32 atoms in the conventional cell
Cell: a = 10.246 Å, b = 6.412 Å, c = 11.041 Å
Na ×2 at 0.5000 0.0000 0.6674; neighbours 10 Mg at 3.16–3.20 Å, 2 Mn at 3.21 Å
Mg ×2 at 0.0000 0.5000 0.6668; neighbours 12 Mg at 3.15–3.21 Å
Mg ×2 at 0.0000 0.0000 0.6656; neighbours 12 Mg at 3.13–3.21 Å
Mg ×4 at 0.5000 0.2472 0.9177; neighbours 8 Mg at 3.12–3.24 Å, 2 Mn at 3.15–3.23 Å, 2 Na at 3.19 Å
Mg ×4 at 0.0000 0.2521 0.9166; neighbours 12 Mg at 3.13–3.23 Å
Mg ×8 at 0.2514 0.2454 0.0840; neighbours 1 Mn at 3.12 Å, 10 Mg at 3.14–3.27 Å, 1 Na at 3.16 Å
Mg ×4 at 0.2576 0.5000 0.8311; neighbours 1 Mn at 3.09 Å, 11 Mg at 3.12–3.24 Å
Mg ×4 at 0.2457 0.0000 0.8346; neighbours 11 Mg at 3.13–3.21 Å, 1 Na at 3.19 Å
Mn ×2 at 0.5000 0.5000 0.6642; neighbours 10 Mg at 3.09–3.23 Å, 2 Na at 3.21 Å
Volume 362.7 Å³ per formula unit, formation energy 0.98 eV per formula unit